Crystal structures (calculated, ±0.03 eV per atom)

Li4V3P8O29
Space group P1 (No. 1), 88 atoms in the conventional cell
Cell: a = 9.506 Å, b = 9.591 Å, c = 14.187 Å, α = 90.56 °, β = 90.72 °, γ = 119.49 °
Li: neighbours 3 to 4 O at 1.84–2.45 Å
V: neighbours 6 O at 1.71–2.03 Å
P: neighbours 4 O at 1.45–1.64 Å
O: neighbours 1 to 2 P at 1.45–1.64 Å, 0 to 2 Li at 1.84–2.45 Å, 0 to 1 V at 1.71–2.03 Å
Volume 562.8 Å³ per formula unit, formation energy -106.39 eV per formula unit

Li7V3P8O29
Space group Cc (No. 9), 188 atoms in the conventional cell
Cell: a = 16.617 Å, b = 9.729 Å, c = 13.571 Å, β = 92.68 °
Li ×4 at 0.3754 0.7511 0.9374; neighbours 5 O at 1.90–2.17 Å
Li ×4 at 0.4586 0.7635 0.4335; neighbours 4 O at 1.87–2.03 Å
Li ×4 at 0.1579 0.9257 0.4455; neighbours 4 O at 1.93–2.13 Å
Li ×4 at 0.3287 0.0066 0.6139; neighbours 4 O at 1.87–2.17 Å
Li ×4 at 0.6154 0.7172 0.5660; neighbours 4 O at 1.92–2.16 Å
Li ×4 at 0.6777 0.0028 0.3899; neighbours 4 O at 1.81–2.33 Å
Li ×4 at 0.4821 0.5662 0.0012; neighbours 4 O at 1.96–2.18 Å
V ×4 at 0.7187 0.7263 0.7629; neighbours 6 O at 1.95–2.03 Å
V ×4 at 0.2838 0.2762 0.2335; neighbours 6 O at 1.76–1.98 Å
V ×4 at 0.5011 0.9198 0.2546; neighbours 6 O at 1.79–2.00 Å
P ×4 at 0.3809 0.7018 0.1538; neighbours 4 O at 1.48–1.57 Å
P ×4 at 0.4553 0.7917 0.6507; neighbours 4 O at 1.49–1.59 Å
P ×4 at 0.1480 0.9435 0.6575; neighbours 4 O at 1.49–1.59 Å
P ×4 at 0.3365 0.0012 0.8747; neighbours 4 O at 1.50–1.55 Å
P ×4 at 0.6238 0.7025 0.3467; neighbours 4 O at 1.49–1.58 Å
P ×4 at 0.5414 0.7802 0.8445; neighbours 4 O at 1.48–1.59 Å
P ×4 at 0.8530 0.9539 0.8361; neighbours 4 O at 1.49–1.60 Å
P ×4 at 0.6598 0.0058 0.6280; neighbours 4 O at 1.48–1.61 Å
O ×4 at 0.4158 0.5865 0.4121; neighbours 1 P at 1.49 Å, 2 Li at 1.88–2.18 Å
O ×4 at 0.3716 0.7295 0.6448; neighbours 1 P at 1.51 Å, 1 V at 1.94 Å
O ×4 at 0.4888 0.7348 0.9231; neighbours 1 P at 1.48 Å, 2 Li at 1.91–1.96 Å
O ×4 at 0.4592 0.7835 0.1798; neighbours 1 P at 1.55 Å, 1 V at 1.79 Å
O ×4 at 0.3113 0.7970 0.1738; neighbours 1 P at 1.52 Å, 1 V at 2.01 Å, 1 Li at 2.10 Å
O ×4 at 0.3334 0.8683 0.8114; neighbours 1 P at 1.55 Å, 1 V at 1.92 Å, 1 Li at 2.15 Å
O ×4 at 0.2312 0.8735 0.6560; neighbours 1 P at 1.54 Å, 1 V at 1.98 Å, 1 Li at 2.17 Å
O ×4 at 0.1335 0.8805 0.9388; neighbours 1 P at 1.49 Å, 2 Li at 1.93–2.01 Å
O ×4 at 0.1604 0.9026 0.1700; neighbours 1 P at 1.52 Å, 1 Li at 1.95 Å, 1 V at 2.00 Å
O ×4 at 0.4090 0.9111 0.3444; neighbours 1 P at 1.55 Å, 1 V at 2.00 Å, 1 Li at 2.03 Å
O ×4 at 0.4451 0.9453 0.6721; neighbours 1 P at 1.53 Å, 1 V at 1.94 Å, 1 Li at 2.14 Å
O ×4 at 0.2581 0.9171 0.3532; neighbours 1 P at 1.54 Å, 1 V at 1.95 Å, 1 Li at 2.13 Å
O ×4 at 0.3441 0.9578 0.9809; neighbours 1 P at 1.50 Å, 2 Li at 1.87–2.17 Å
O ×4 at 0.1064 0.1036 0.2554; neighbours 2 P at 1.58 Å
O ×4 at 0.0952 0.0893 0.0692; neighbours 1 P at 1.49 Å, 2 Li at 2.02–2.07 Å
O ×4 at 0.6261 0.7222 0.8551; neighbours 1 P at 1.52 Å, 1 Li at 1.95 Å, 1 V at 2.03 Å
O ×4 at 0.5042 0.7247 0.7417; neighbours 2 P at 1.59 Å
O ×4 at 0.5025 0.7613 0.5626; neighbours 1 P at 1.49 Å, 2 Li at 1.87–1.92 Å
O ×4 at 0.5491 0.7936 0.3508; neighbours 1 P at 1.53 Å, 1 V at 1.94 Å, 1 Li at 1.94 Å
O ×4 at 0.6964 0.7918 0.3266; neighbours 1 P at 1.52 Å, 1 V at 1.98 Å, 1 Li at 2.25 Å
O ×4 at 0.6664 0.8619 0.6726; neighbours 1 P at 1.53 Å, 1 V at 1.97 Å, 1 Li at 2.16 Å
O ×4 at 0.7710 0.8816 0.8404; neighbours 1 P at 1.54 Å, 1 V at 2.01 Å, 1 Li at 2.05 Å
O ×4 at 0.3826 0.3574 0.5537; neighbours 1 P at 1.48 Å, 2 Li at 1.90–1.98 Å
O ×4 at 0.8841 0.9213 0.7288; neighbours 2 P at 1.57–1.60 Å
O ×4 at 0.8411 0.8910 0.3326; neighbours 1 P at 1.52 Å, 1 V at 1.96 Å, 1 Li at 2.04 Å
O ×4 at 0.5930 0.9150 0.1763; neighbours 1 P at 1.52 Å, 1 V at 1.90 Å
O ×4 at 0.5483 0.9371 0.8319; neighbours 1 P at 1.54 Å, 1 V at 1.89 Å, 1 Li at 2.33 Å
O ×4 at 0.7393 0.9120 0.1654; neighbours 1 P at 1.61 Å, 1 V at 1.76 Å
O ×4 at 0.6554 0.9980 0.0190; neighbours 1 P at 1.48 Å, 1 Li at 1.81 Å
Volume 547.9 Å³ per formula unit, formation energy -120.95 eV per formula unit

Li9V4P6O24
Space group P1 (No. 1), 43 atoms in the conventional cell
Cell: a = 8.261 Å, b = 8.309 Å, c = 9.111 Å, α = 63.41 °, β = 63.59 °, γ = 60.43 °
Li ×1 at 0.3404 0.0709 0.8628; neighbours 4 O at 1.93–2.06 Å
Li ×1 at 0.9322 0.2700 0.0986; neighbours 4 O at 1.91–1.98 Å
Li ×1 at 0.8749 0.2124 0.3986; neighbours 5 O at 1.96–2.22 Å
Li ×1 at 0.2667 0.6667 0.1418; neighbours 4 O at 1.87–2.06 Å
Li ×1 at 0.4604 0.4445 0.6513; neighbours 3 O at 1.94–2.01 Å
Li ×1 at 0.7271 0.3381 0.8653; neighbours 4 O at 1.93–2.08 Å
Li ×1 at 0.1038 0.7964 0.5757; neighbours 5 O at 1.95–2.43 Å
Li ×1 at 0.0687 0.7234 0.9009; neighbours 4 O at 1.94–2.08 Å
Li ×1 at 0.6643 0.9237 0.1447; neighbours 4 O at 1.88–2.09 Å
V ×1 at 0.3475 0.3406 0.9745; neighbours 6 O at 2.10–2.17 Å
V ×1 at 0.6507 0.6535 0.0401; neighbours 6 O at 2.08–2.19 Å
V ×1 at 0.1570 0.1482 0.5590; neighbours 6 O at 1.93–2.13 Å
V ×1 at 0.8455 0.8542 0.4343; neighbours 6 O at 2.03–2.16 Å
P ×1 at 0.5464 0.2560 0.2493; neighbours 4 O at 1.51–1.56 Å
P ×1 at 0.7604 0.0434 0.7592; neighbours 4 O at 1.52–1.55 Å
P ×1 at 0.0529 0.4544 0.7443; neighbours 4 O at 1.50–1.57 Å
P ×1 at 0.9513 0.5355 0.2555; neighbours 4 O at 1.52–1.56 Å
P ×1 at 0.2493 0.9592 0.2379; neighbours 4 O at 1.52–1.55 Å
P ×1 at 0.4453 0.7543 0.7507; neighbours 4 O at 1.48–1.57 Å
O ×1 at 0.1770 0.0139 0.4025; neighbours 1 P at 1.54 Å, 2 Li at 1.95–2.22 Å, 1 V at 2.08 Å
O ×1 at 0.2041 0.1462 0.0869; neighbours 1 P at 1.55 Å, 2 Li at 1.93–2.06 Å, 1 V at 2.10 Å
O ×1 at 0.5684 0.2014 0.0965; neighbours 1 P at 1.56 Å, 2 Li at 1.93–2.08 Å, 1 V at 2.12 Å
O ×1 at 0.3920 0.1952 0.4061; neighbours 1 P at 1.51 Å, 1 V at 1.93 Å
O ×1 at 0.9866 0.3801 0.4224; neighbours 1 P at 1.53 Å, 1 V at 1.99 Å, 1 Li at 2.13 Å
O ×1 at 0.7472 0.1498 0.2826; neighbours 1 P at 1.54 Å, 2 Li at 1.97–2.13 Å, 1 V at 2.14 Å
O ×1 at 0.1435 0.5422 0.1109; neighbours 1 P at 1.56 Å, 2 Li at 1.93–1.97 Å, 1 V at 2.10 Å
O ×1 at 0.1661 0.2502 0.7229; neighbours 1 P at 1.54 Å, 1 Li at 1.93 Å, 1 V at 2.06 Å
O ×1 at 0.4945 0.4729 0.1967; neighbours 1 P at 1.52 Å, 1 Li at 1.87 Å, 1 V at 2.08 Å
O ×1 at 0.5428 0.1754 0.7928; neighbours 1 P at 1.55 Å, 2 Li at 1.96–1.99 Å, 1 V at 2.17 Å
O ×1 at 0.8784 0.1545 0.7349; neighbours 1 P at 1.54 Å, 1 Li at 1.93 Å, 1 V at 2.13 Å
O ×1 at 0.1803 0.5036 0.7918; neighbours 1 P at 1.57 Å, 3 Li at 2.01–2.34 Å, 1 V at 2.17 Å
O ×1 at 0.8404 0.4775 0.2007; neighbours 1 P at 1.54 Å, 2 Li at 1.98–2.11 Å, 1 V at 2.14 Å
O ×1 at 0.1305 0.8481 0.2672; neighbours 1 P at 1.52 Å, 1 Li at 1.89 Å, 1 V at 2.15 Å
O ×1 at 0.4654 0.8404 0.1951; neighbours 1 P at 1.52 Å, 1 Li at 1.89 Å, 1 V at 2.11 Å
O ×1 at 0.4940 0.5347 0.7946; neighbours 1 P at 1.55 Å, 2 Li at 1.94–1.96 Å, 1 V at 2.13 Å
O ×1 at 0.8368 0.7374 0.2761; neighbours 1 P at 1.52 Å, 1 Li at 1.88 Å, 1 V at 2.11 Å
O ×1 at 0.8642 0.4504 0.8931; neighbours 1 P at 1.55 Å, 2 Li at 1.91–1.93 Å, 1 V at 2.18 Å
O ×1 at 0.2396 0.8637 0.7201; neighbours 1 P at 1.57 Å, 2 Li at 1.98–2.43 Å, 1 V at 2.10 Å
O ×1 at 0.0156 0.6087 0.5817; neighbours 1 P at 1.50 Å, 1 Li at 1.99 Å, 1 V at 2.08 Å
O ×1 at 0.5909 0.8207 0.5956; neighbours 1 P at 1.48 Å, 1 V at 2.03 Å
O ×1 at 0.4272 0.7943 0.9093; neighbours 1 P at 1.55 Å, 2 Li at 1.94–2.06 Å, 1 V at 2.19 Å
O ×1 at 0.7949 0.8586 0.9117; neighbours 1 P at 1.54 Å, 2 Li at 1.94–2.09 Å, 1 V at 2.16 Å
O ×1 at 0.8317 0.9915 0.5951; neighbours 1 P at 1.52 Å, 2 Li at 1.96–2.00 Å, 1 V at 2.16 Å
Volume 465.8 Å³ per formula unit, formation energy -110.55 eV per formula unit